## Crystal structures of MgNi4O8 (calculated, from a machine-learned potential, ±7 meV/atom)

A) R-3m, 133.9 Å³ per formula unit, energy above the lowest 0 meV/atom; a = 5.653 Å, c = 14.517 Å
   Mg: 6 O at 2.07 Å
   Ni: 6 O at 1.87–2.02 Å
   O: 3 Ni at 1.87–2.02 Å, 0 to 1 Mg at 2.07 Å
B) R-3m, 132.7 Å³ per formula unit, energy above the lowest 3 meV/atom; a = 5.664 Å, c = 14.324 Å
   Mg: 6 O at 2.03 Å
   Ni: 6 O at 1.87–2.05 Å
   O: 3 Ni at 1.87–2.05 Å, 0 to 1 Mg at 2.03 Å
C) P1, 126.8 Å³ per formula unit, energy above the lowest 143 meV/atom; a = 2.868 Å, b = 6.730 Å, c = 6.883 Å, α = 81.5 °, β = 78.4 °, γ = 78.6 °
   Mg: 5 O at 2.02–2.16 Å
   Ni: 6 O at 1.82–2.12 Å
   O: 3 Ni at 1.82–2.12 Å, 0 to 2 Mg at 2.02–2.16 Å

## Crystal structures of MgNi (±0.3 kcal/mol)

A) R-3m, 29.1 Å³ per formula unit, relative energy 1.4 kcal/mol
   Mg: 6 Ni at 2.47 Å, 6 Mg at 2.95 Å
   Mg: 7 Mg at 2.88–3.11 Å, 9 Ni at 2.89–2.95 Å
   Ni: 8 Mg at 2.47–2.95 Å, 4 Ni at 2.51 Å

B) Pm-3m, 27.8 Å³ per formula unit, relative energy 0.0 kcal/mol
   Mg: 8 Ni at 2.62 Å, 6 Mg at 3.03 Å
   Ni: 8 Mg at 2.62 Å, 6 Ni at 3.03 Å

## Relaxed crystal structure (±0.03 eV per atom)

Mg3NiO4
Space group Pm-3m (No. 221), 8 atoms in the conventional cell
Cell: a = 4.176 Å
Mg ×3 at 0.0000 0.5000 0.5000; neighbours 6 O at 2.09 Å
Ni ×1 at 0.0000 0.0000 0.0000; neighbours 6 O at 2.09 Å
O ×1 at 0.5000 0.5000 0.5000; neighbours 6 Mg at 2.09 Å
O ×3 at 0.5000 0.0000 0.0000; neighbours 4 Mg at 2.09 Å, 2 Ni at 2.09 Å
Volume 72.8 Å³ per formula unit, formation energy -21.33 eV per formula unit
Same arrangement of atoms: SrMg3O4, Mg3BiO4, Sr3CdO4, Pd3ScH4

## Relaxed crystal structures (±1.2 kcal/mol per atom)

Mg2SmNi9
Space group R-3m (No. 166), 36 atoms in the conventional cell
Cell: a = 4.846 Å, c = 23.569 Å
Sm ×3 at 0.3333 0.6667 0.6667
Mg ×6 at 0.6667 0.3333 0.4774
Ni ×6 at 0.0000 0.0000 0.3336
Ni ×18 at 0.8319 0.1681 0.5817
Ni ×3 at 0.0000 0.0000 0.5000
Volume 159.8 Å³ per formula unit, formation energy -66 kcal/mol
Same arrangement of atoms: Mg2PrNi9, Mg2NdNi9, Mg2LaNi9, Mg2CeNi9

Mg4Sm23Ni7
Space group P6_3mc (No. 186), 68 atoms in the conventional cell
Cell: a = 9.742 Å, c = 22.000 Å
Sm ×6 at 0.2079 0.4159 0.7204
Sm ×6 at 0.7922 0.5844 0.9479
Sm ×6 at 0.2112 0.4224 0.9925
Sm ×6 at 0.8720 0.7440 0.6349
Sm ×6 at 0.4571 0.9142 0.8572
Sm ×2 at 0.0000 0.0000 0.9983
Sm ×6 at 0.4598 0.9197 0.5851
Sm ×6 at 0.7948 0.5896 0.7816
Sm ×2 at 0.6667 0.3333 0.6418
Mg ×2 at 0.0000 0.0000 0.7504
Mg ×6 at 0.1060 0.2119 0.8632
Ni ×6 at 0.5220 0.0441 0.7081
Ni ×2 at 0.6667 0.3333 0.8632
Ni ×6 at 0.1435 0.2870 0.5636
Volume 904.1 Å³ per formula unit, formation energy -154 kcal/mol
Same arrangement of atoms: Mg4Sm23Rh7, Sm23Rh7Cd4, Mg4La23Rh7, La23Rh7Cd4

Mg3SmNi8
Space group R3m (No. 160), 36 atoms in the conventional cell
Cell: a = 4.874 Å, c = 24.076 Å
Sm ×3 at 0.6667 0.3333 0.3322
Mg ×3 at 0.3333 0.6667 0.1684
Mg ×3 at 0.6667 0.3333 0.2038
Mg ×3 at 0.3333 0.6667 0.0490
Ni ×9 at 0.6659 0.8329 0.2682
Ni ×9 at 0.3365 0.1683 0.1055
Ni ×3 at 0.0000 0.0000 0.1869
Ni ×3 at 0.6667 0.3333 0.0212
Volume 165.1 Å³ per formula unit, formation energy -69 kcal/mol
Same arrangement of atoms: Mg3PrNi8, Mg3GdNi8

Mg14NiSn
Space group Pm (No. 6), 16 atoms in the conventional cell
Cell: a = 6.232 Å, b = 10.010 Å, c = 6.289 Å, β = 118.95 °
Mg ×1 at 0.3322 0.0000 0.1617
Mg ×1 at 0.8331 0.0000 0.6616
Mg ×1 at 0.3346 0.5000 0.6571
Mg ×1 at 0.3273 0.0000 0.6650
Mg ×1 at 0.8586 0.5000 0.1460
Mg ×1 at 0.8346 0.0000 0.1682
Mg ×2 at 0.1683 0.2720 0.8515
Mg ×2 at 0.6550 0.2642 0.3204
Mg ×2 at 0.1737 0.2575 0.3356
Mg ×2 at 0.6620 0.2469 0.8328
Ni ×1 at 0.3549 0.5000 0.2226
Sn ×1 at 0.8070 0.5000 0.6373
Volume 343.3 Å³ per formula unit, formation energy -1 kcal/mol

SrMg14Ni
Space group P-6m2 (No. 187), 16 atoms in the conventional cell
Cell: a = 6.457 Å, c = 10.272 Å
Sr ×1 at 0.6667 0.3333 0.5000
Mg ×3 at 0.6537 0.8268 0.0000
Mg ×3 at 0.6822 0.8411 0.5000
Mg ×6 at 0.8284 0.1716 0.2232
Mg ×2 at 0.3333 0.6667 0.2629
Ni ×1 at 0.6667 0.3333 0.0000
Volume 370.9 Å³ per formula unit, formation energy 30 kcal/mol
Same arrangement of atoms: Mg14ZrFe, Mg14MoAl, KMg14V, Mg14MnCo

Mg3Tb2Ni2
Space group Cmmm (No. 65), 14 atoms in the conventional cell
Cell: a = 3.951 Å, b = 21.113 Å, c = 3.599 Å
Tb ×4 at 0.5000 0.6764 0.5000
Mg ×4 at 0.0000 0.5804 0.0000
Mg ×2 at 0.5000 0.5000 0.5000
Ni ×4 at 0.0000 0.7127 0.0000
Volume 150.1 Å³ per formula unit, formation energy -43 kcal/mol

MgTb4Ni
Space group F-43m (No. 216), 96 atoms in the conventional cell
Cell: a = 13.591 Å
Tb ×24 at 0.3145 0.5000 0.5000
Tb ×24 at 0.9378 0.7500 0.2500
Tb ×16 at 0.5962 0.9038 0.5962
Mg ×16 at 0.8295 0.6705 0.8295
Ni ×16 at 0.8917 0.6083 0.3917
Volume 156.9 Å³ per formula unit, formation energy -27 kcal/mol
Same arrangement of atoms: Tb4IrIn, MgHo4Co, Ho4IrIn, Lu4IrCd

Mg14TiNi
Space group P-6m2 (No. 187), 16 atoms in the conventional cell
Cell: a = 6.245 Å, c = 9.880 Å
Mg ×3 at 0.9956 0.4978 0.0000
Mg ×3 at 0.0081 0.5041 0.5000
Mg ×6 at 0.1582 0.8418 0.2415
Mg ×2 at 0.6667 0.3333 0.2577
Ti ×1 at 0.0000 0.0000 0.5000
Ni ×1 at 0.0000 0.0000 0.0000
Volume 333.7 Å³ per formula unit, formation energy 24 kcal/mol
Same arrangement of atoms: LiMg14Bi, Mg14CuBi, Mg14YMn, Mg14YMo

## Isostructural Mg2GNi9, G = La, Ce, Pr, Nd, Sm and Gd, R-3m (No. 166) (±5 kJ/mol per atom)

compound,a (Å),c (Å),G–Ni distance (Å),formation energy (kJ/mol)
Mg2LaNi9,4.889,23.671,2.82,−248
Mg2CeNi9,4.829,23.673,2.79,−310
Mg2PrNi9,4.863,23.622,2.81,−270
Mg2NdNi9,4.858,23.607,2.80,−270
Mg2SmNi9,4.846,23.569,2.80,−275
Mg2GdNi9,4.840,23.553,2.79,−277

## Isostructural Mg14NiEO16, E = Ti, V, Fe and Co, P4/mmm (No. 123) (±0.7 kcal/mol per atom)

Mg14NiTiO16: a 8.407 Å; c 4.198 Å; volume per formula unit 296.7 Å³; formation energy -2176 kcal/mol. Mg14NiVO16: a 8.383 Å; c 4.195 Å; volume per formula unit 294.8 Å³; formation energy -2173 kcal/mol. Mg14NiFeO16: a 8.385 Å; c 4.190 Å; volume per formula unit 294.6 Å³; formation energy -2141 kcal/mol. Mg14NiCoO16: a 8.375 Å; c 4.187 Å; volume per formula unit 293.6 Å³; formation energy -2136 kcal/mol.

## Crystal structures of Li7MgNi7O16 (±20 kJ/mol)

a) P-1, 264.5 Å³ per formula unit, energy above the lowest 0.0 kJ/mol
   Li: 6 O at 1.98–2.26 Å
   Mg: 6 O at 2.02–2.05 Å
   Ni: 6 O at 1.85–2.10 Å
   O: 2 to 3 Ni at 1.85–2.10 Å, 0 to 1 Mg at 2.02–2.05 Å, 2 to 3 Li at 1.98–2.26 Å
b) P1, 260.8 Å³ per formula unit, energy above the lowest 131.6 kJ/mol
   Li: 5 to 6 O at 1.90–2.40 Å
   Mg: 6 O at 1.98–2.15 Å
   Ni: 6 O at 1.85–2.23 Å
   O: 2 to 3 Ni at 1.85–2.23 Å, 2 to 3 Li at 1.90–2.40 Å, 0 to 1 Mg at 1.98–2.15 Å

## Isostructural Mg4Z23Ni7, Z = La, Pr, Nd and Sm, P6_3mc (No. 186) (±1.2 kcal/mol per atom)

compound: Mg4La23Ni7, Mg4Pr23Ni7, Mg4Nd23Ni7, Mg4Sm23Ni7
a (Å): 10.126, 9.871, 9.822, 9.742
c (Å): 22.855, 22.299, 22.183, 22.000
volume per formula unit (Å³): 1014.8, 940.9, 926.7, 904.1
Z–Ni distance (Å): 2.84, 2.79, 2.78, 2.77
formation energy from the elements (kcal/mol): -124, -145, -147, -154